## Relaxed crystal structures (computed, from a machine-learned potential, ±3 kJ/mol per atom)

### BaCrF5
Space group P2_12_12_1 (No. 19), 28 atoms in the conventional cell
Cell: a = 4.888 Å, b = 5.669 Å, c = 13.869 Å
Ba ×4; neighbours 12 F at 2.65–3.13 Å
Cr ×4; neighbours 6 F at 1.87–1.94 Å
F ×4; neighbours 1 Cr at 1.87 Å, 2 Ba at 2.70 Å
F ×4; neighbours 1 Cr at 1.88 Å, 3 Ba at 2.65–3.13 Å
F ×4; neighbours 1 Cr at 1.89 Å, 3 Ba at 2.70–3.00 Å
F ×4; neighbours 1 Cr at 1.88 Å, 3 Ba at 2.84–2.96 Å
F ×4; neighbours 2 Cr at 1.94 Å, 1 Ba at 2.91 Å
Volume 96.1 Å³ per formula unit, formation energy -2411 kJ/mol

### Ba2CrF6
Space group P2_1/c (No. 14), 18 atoms in the conventional cell
Cell: a = 8.431 Å, b = 6.148 Å, c = 5.776 Å, β = 109.64 °
Ba ×4; neighbours 9 F at 2.57–3.03 Å
Cr ×2; neighbours 6 F at 1.95–2.40 Å
F ×4; neighbours 1 Cr at 1.95 Å, 3 Ba at 2.72–3.03 Å
F ×4; neighbours 2 Cr at 2.00–2.40 Å, 2 Ba at 2.75–3.02 Å
F ×4; neighbours 4 Ba at 2.57–2.64 Å
Volume 141.0 Å³ per formula unit, formation energy -3208 kJ/mol

### Ba2Cr2F11
Space group P3_2 (No. 145), 45 atoms in the conventional cell
Cell: a = 7.722 Å, c = 13.583 Å
Ba ×3; neighbours 10 F at 2.49–3.49 Å
Ba ×3; neighbours 9 F at 2.41–3.13 Å
Cr ×3; neighbours 6 F at 1.83–2.00 Å
Cr ×3; neighbours 6 F at 1.72–1.93 Å
F ×3; neighbours 2 Cr at 1.90–1.98 Å, 2 Ba at 3.06–3.11 Å
F ×3; neighbours 1 Cr at 1.86 Å, 2 Ba at 2.55–3.03 Å
F ×3; neighbours 1 Cr at 1.83 Å, 1 Ba at 2.77 Å
F ×3; neighbours 1 Cr at 1.87 Å, 3 Ba at 2.69–3.13 Å
F ×3; neighbours 3 Ba at 2.45–2.76 Å
F ×3; neighbours 2 Cr at 1.89–1.92 Å, 1 Ba at 3.49 Å
F ×3; neighbours 2 Ba at 2.41–2.49 Å
F ×3; neighbours 1 Cr at 1.81 Å, 2 Ba at 2.71–2.93 Å
F ×3; neighbours 2 Cr at 1.93–2.00 Å, 1 Ba at 2.93 Å
F ×3; neighbours 1 Cr at 1.72 Å, 1 Ba at 2.99 Å
F ×3; neighbours 1 Cr at 1.74 Å, 1 Ba at 2.78 Å
Volume 233.8 Å³ per formula unit, formation energy -4655 kJ/mol

### Ba4CrGa2S6F4
Space group Pnma (No. 62), 68 atoms in the conventional cell
Cell: a = 13.041 Å, b = 18.343 Å, c = 6.128 Å
Ba ×8; neighbours 4 F at 2.61–2.69 Å, 5 S at 3.19–3.89 Å
Ba ×8; neighbours 4 F at 2.62–2.74 Å, 5 S at 3.19–3.89 Å
Cr ×4; neighbours 6 S at 2.57–2.74 Å
Ga ×4; neighbours 4 S at 2.24–2.29 Å
Ga ×4; neighbours 4 S at 2.24–2.29 Å
S ×8; neighbours 1 Ga at 2.24 Å, 1 Cr at 2.57 Å, 4 Ba at 3.19–3.89 Å
S ×8; neighbours 1 Ga at 2.24 Å, 1 Cr at 2.57 Å, 4 Ba at 3.19–3.89 Å
S ×4; neighbours 2 Ga at 2.28 Å, 1 Cr at 2.72 Å, 2 Ba at 3.21 Å
S ×4; neighbours 2 Ga at 2.28 Å, 1 Cr at 2.74 Å, 2 Ba at 3.21 Å
F ×8; neighbours 4 Ba at 2.62–2.66 Å
F ×8; neighbours 4 Ba at 2.61–2.74 Å
Volume 366.5 Å³ per formula unit, formation energy -4082 kJ/mol

### BaMgCrF7
Space group P2_1/c (No. 14), 40 atoms in the conventional cell
Cell: a = 5.489 Å, b = 9.741 Å, c = 9.496 Å, β = 93.09 °
Ba ×4; neighbours 12 F at 2.58–3.12 Å
Mg ×4; neighbours 6 F at 1.88–2.08 Å
Cr ×4; neighbours 6 F at 1.86–1.93 Å
F ×4; neighbours 1 Cr at 1.90 Å, 1 Mg at 1.94 Å, 1 Ba at 3.03 Å
F ×4; neighbours 1 Cr at 1.90 Å, 1 Mg at 1.98 Å, 1 Ba at 3.01 Å
F ×4; neighbours 1 Cr at 1.93 Å, 1 Mg at 2.08 Å, 2 Ba at 2.87–2.92 Å
F ×4; neighbours 1 Cr at 1.86 Å, 2 Ba at 2.66–2.70 Å
F ×4; neighbours 1 Cr at 1.93 Å, 1 Mg at 1.99 Å, 2 Ba at 2.93–3.12 Å
F ×4; neighbours 1 Cr at 1.93 Å, 1 Mg at 2.03 Å, 2 Ba at 2.93–2.96 Å
F ×4; neighbours 1 Mg at 1.88 Å, 2 Ba at 2.58–2.60 Å
Volume 126.7 Å³ per formula unit, formation energy -3530 kJ/mol

### Na2Ba3Cr4F20
Space group P2_1/c (No. 14), 58 atoms in the conventional cell
Cell: a = 5.392 Å, b = 20.554 Å, c = 8.966 Å, β = 126.21 °
Ba ×4; neighbours 10 F at 2.67–3.02 Å
Ba ×2; neighbours 12 F at 2.62–3.31 Å
Na ×4; neighbours 7 F at 2.21–2.92 Å
Cr ×4; neighbours 6 F at 1.88–1.93 Å
Cr ×4; neighbours 6 F at 1.88–1.95 Å
F ×4; neighbours 1 Cr at 1.88 Å, 1 Na at 2.28 Å, 2 Ba at 2.71–3.02 Å
F ×4; neighbours 1 Cr at 1.89 Å, 1 Na at 2.35 Å, 2 Ba at 2.77–2.81 Å
F ×4; neighbours 2 Cr at 1.93 Å, 1 Ba at 3.31 Å
F ×4; neighbours 1 Cr at 1.88 Å, 2 Ba at 2.65–2.71 Å
F ×4; neighbours 1 Cr at 1.88 Å, 2 Ba at 2.67–2.85 Å
F ×4; neighbours 1 Cr at 1.89 Å, 2 Ba at 2.71–2.73 Å
F ×4; neighbours 1 Cr at 1.89 Å, 1 Na at 2.21 Å, 2 Ba at 3.02 Å
F ×4; neighbours 1 Cr at 1.89 Å, 1 Na at 2.24 Å, 2 Ba at 2.69–2.75 Å
F ×4; neighbours 2 Cr at 1.93–1.95 Å, 1 Na at 2.32 Å
F ×4; neighbours 1 Cr at 1.88 Å, 2 Na at 2.58–2.92 Å, 1 Ba at 2.62 Å
Volume 400.9 Å³ per formula unit, formation energy -9609 kJ/mol

### Ba5Cr3O12F
Space group P6_3/m (No. 176), 42 atoms in the conventional cell
Cell: a = 10.348 Å, c = 7.835 Å
Ba ×4; neighbours 9 O at 2.71–3.02 Å
Ba ×6; neighbours 1 F at 2.57 Å, 6 O at 2.64–2.83 Å
Cr ×6; neighbours 4 O at 1.70 Å
O ×6; neighbours 1 Cr at 1.71 Å, 3 Ba at 2.73–2.83 Å
O ×6; neighbours 1 Cr at 1.70 Å, 3 Ba at 2.64–2.71 Å
O ×12; neighbours 1 Cr at 1.70 Å, 3 Ba at 2.69–3.02 Å
F ×2; neighbours 3 Ba at 2.57 Å
Volume 363.3 Å³ per formula unit, formation energy -5650 kJ/mol

### Ba2YCr2F11
Space group P3_2 (No. 145), 48 atoms in the conventional cell
Cell: a = 7.784 Å, c = 13.218 Å
Ba ×3; neighbours 12 F at 2.61–3.34 Å
Ba ×3; neighbours 11 F at 2.62–3.40 Å
Y ×3; neighbours 7 F at 2.14–2.37 Å
Cr ×3; neighbours 5 F at 1.96–2.44 Å
Cr ×3; neighbours 5 F at 1.96–2.19 Å
F ×3; neighbours 2 Cr at 1.96–2.02 Å, 2 Ba at 2.89–2.94 Å
F ×3; neighbours 1 Cr at 1.96 Å, 3 Ba at 2.81–2.94 Å
F ×3; neighbours 1 Y at 2.17 Å, 2 Ba at 2.62–2.79 Å
F ×3; neighbours 1 Cr at 1.96 Å, 3 Ba at 2.61–3.40 Å
F ×3; neighbours 1 Y at 2.20 Å, 3 Ba at 2.67–3.34 Å
F ×3; neighbours 2 Cr at 1.98–2.06 Å, 2 Ba at 2.91–3.09 Å
F ×3; neighbours 1 Y at 2.14 Å, 2 Ba at 2.62–2.78 Å
F ×3; neighbours 1 Cr at 2.07 Å, 3 Ba at 2.78–2.96 Å
F ×3; neighbours 1 Y at 2.16 Å, 2 Cr at 2.19–2.44 Å, 1 Ba at 2.69 Å
F ×3; neighbours 2 Y at 2.35–2.37 Å, 1 Ba at 3.31 Å
F ×3; neighbours 1 Cr at 2.00 Å, 1 Y at 2.19 Å, 1 Ba at 2.64 Å
Volume 231.2 Å³ per formula unit, formation energy -5663 kJ/mol

* * *

## Relaxed crystal structure (±0.03 eV per atom)

BaZnCrF7
Space group P2_1/c (No. 14), 40 atoms in the conventional cell
Cell: a = 5.523 Å, b = 9.807 Å, c = 9.496 Å, β = 92.98 °
Ba ×4 at 0.2412 0.3198 0.5012; neighbours 12 F at 2.60–3.13 Å
Zn ×4 at 0.8053 0.3991 0.1881; neighbours 6 F at 1.90–2.19 Å
Cr ×4 at 0.3051 0.6137 0.1871; neighbours 6 F at 1.86–1.93 Å
F ×4 at 0.3924 0.4441 0.8784; neighbours 1 Cr at 1.90 Å, 1 Zn at 1.97 Å, 1 Ba at 2.98 Å
F ×4 at 0.1392 0.0483 0.6287; neighbours 1 Cr at 1.90 Å, 1 Zn at 2.02 Å, 1 Ba at 2.99 Å
F ×4 at 0.0230 0.7060 0.2484; neighbours 1 Cr at 1.92 Å, 1 Zn at 2.19 Å, 2 Ba at 2.87–2.94 Å
F ×4 at 0.6121 0.4579 0.6350; neighbours 1 Cr at 1.86 Å, 2 Ba at 2.68–2.72 Å
F ×4 at 0.2390 0.8075 0.5029; neighbours 1 Cr at 1.93 Å, 1 Zn at 2.03 Å, 2 Ba at 2.93–3.13 Å
F ×4 at 0.4753 0.7767 0.2470; neighbours 1 Cr at 1.93 Å, 1 Zn at 2.08 Å, 2 Ba at 2.93–2.95 Å
F ×4 at 0.1130 0.9566 0.1242; neighbours 1 Zn at 1.90 Å, 2 Ba at 2.60 Å
Volume 128.4 Å³ per formula unit, formation energy -32.98 eV per formula unit